## Crystal structures (computed, ±0.03 eV/atom)

### CrSb2O6
Space group P4_2/mnm (No. 136), 18 atoms in the conventional cell
Cell: a = 4.675 Å, c = 9.419 Å
Cr ×2 at 0.5000 0.5000 0.0000; neighbours 6 O at 2.01 Å
Sb ×4 at 0.5000 0.5000 0.3333; neighbours 6 O at 2.03 Å
O ×4 at 0.6956 0.3044 0.5000; neighbours 1 Cr at 2.01 Å, 2 Sb at 2.03 Å
O ×8 at 0.6928 0.3072 0.8342; neighbours 1 Cr at 2.02 Å, 2 Sb at 2.03 Å
Volume 102.9 Å³ per formula unit, formation energy -1.726 eV/atom
Same arrangement of atoms: Li2TiF6, Fe2TeO6, BaCa2I6, SrCa2I6

---

### SrCrSnSbO6
Space group F-43m (No. 216), 40 atoms in the conventional cell
Cell: a = 7.847 Å
Sr ×4 at 0.2500 0.2500 0.7500; neighbours 12 O at 2.77 Å
Cr ×4 at 0.0000 0.5000 0.0000; neighbours 6 O at 1.97 Å
Sn ×4 at 0.2500 0.2500 0.2500; neighbours 12 O at 2.77 Å
Sb ×4 at 0.0000 0.0000 0.0000; neighbours 6 O at 1.95 Å
O ×24 at 0.2510 0.5000 0.0000; neighbours 1 Sb at 1.95 Å, 1 Cr at 1.97 Å, 2 Sr at 2.77 Å, 2 Sn at 2.77 Å
Volume 120.8 Å³ per formula unit, formation energy -2.081 eV/atom
Same arrangement of atoms: KLaMnZrO6, NaTbEuWO6, BaEuBiTiO6, BaNdEuNbO6